Crystal structures of BaSi2O5 (calculated, ±5 kJ/mol)

A) Pnma, 118.7 Å³ per formula unit, relative energy 0.0 kJ/mol; a = 13.487 Å, b = 7.655 Å, c = 4.597 Å
   Ba: 9 O at 2.72–3.03 Å
   Si: 4 O at 1.57–1.64 Å
   O: 1 to 2 Si at 1.57–1.64 Å, 1 to 3 Ba at 2.72–3.03 Å

B) C2/c, 119.8 Å³ per formula unit, relative energy 3.8 kJ/mol; a = 23.097 Å, b = 4.623 Å, c = 13.584 Å, β = 97.6 °
   Ba: 9 to 10 O at 2.69–3.57 Å
   Si: 4 O at 1.57–1.64 Å
   O: 1 to 2 Si at 1.57–1.64 Å, 1 to 3 Ba at 2.69–3.57 Å

Crystal structures of BaMg6SiO8 (±10 kJ/mol)

a) P1, 209.1 Å³ per formula unit, relative energy 180.8 kJ/mol; a = 5.274 Å, b = 5.666 Å, c = 7.104 Å, α = 94.2 °, β = 96.2 °, γ = 96.2 °
   Ba: 9 O at 2.61–3.55 Å
   Mg: 4 to 5 O at 1.88–2.53 Å
   Si: 3 O at 1.68–1.72 Å
   O: 0 to 1 Si at 1.68–1.72 Å, 2 to 4 Mg at 1.88–2.53 Å, 0 to 2 Ba at 2.61–3.55 Å
b) P1, 192.8 Å³ per formula unit, relative energy 0.0 kJ/mol; a = 4.202 Å, b = 4.203 Å, c = 10.938 Å, α = 92.7 °, β = 92.4 °, γ = 90.3 °
   Ba: 6 O at 2.48–3.62 Å
   Mg: 5 to 6 O at 1.94–2.31 Å
   Si: 3 O at 1.65–1.94 Å
   O: 0 to 1 Si at 1.65–1.94 Å, 1 to 6 Mg at 1.94–2.31 Å, 0 to 2 Ba at 2.48–3.62 Å